Crystal structures (computed, ±0.03 eV per atom)

Li4Mn3O7
Space group P-1 (No. 2), 28 atoms in the conventional cell
Cell: a = 4.970 Å, b = 5.199 Å, c = 9.961 Å, α = 96.06 °, β = 101.44 °, γ = 102.45 °
Li ×2 at 0.2701 0.0879 0.5733; neighbours 6 O at 2.00–2.48 Å
Li ×2 at 0.8655 0.2032 0.7040; neighbours 6 O at 2.07–2.19 Å
Li ×2 at 0.4245 0.3672 0.8607; neighbours 5 O at 1.97–2.10 Å
Li ×1 at 0.0000 0.5000 0.0000; neighbours 6 O at 2.08–2.17 Å
Li ×1 at 0.0000 0.5000 0.5000; neighbours 6 O at 2.03–2.17 Å
Mn ×2 at 0.5693 0.6228 0.6379; neighbours 6 O at 1.85–2.00 Å, 2 Mn at 2.79–2.81 Å
Mn ×2 at 0.1435 0.7648 0.7775; neighbours 6 O at 1.89–2.31 Å, 1 Mn at 2.81 Å
Mn ×2 at 0.7174 0.9246 0.9265; neighbours 6 O at 1.91–2.24 Å, 1 Mn at 2.80 Å
O ×2 at 0.3775 0.6819 0.4648; neighbours 2 Mn at 1.89 Å, 4 Li at 2.03–2.48 Å
O ×2 at 0.9225 0.8425 0.6168; neighbours 2 Mn at 1.89–1.94 Å, 4 Li at 2.05–2.17 Å
O ×2 at 0.5043 0.9457 0.7426; neighbours 3 Mn at 1.95–2.00 Å, 2 Li at 2.12–2.15 Å
O ×2 at 0.2055 0.4332 0.1922; neighbours 3 Mn at 1.91–2.24 Å, 3 Li at 2.08–2.19 Å
O ×2 at 0.7576 0.5714 0.3239; neighbours 2 Mn at 1.85–2.12 Å, 4 Li at 1.97–2.07 Å
O ×2 at 0.0680 0.1322 0.9026; neighbours 3 Mn at 1.91–2.31 Å, 3 Li at 2.07–2.17 Å
O ×2 at 0.6332 0.2761 0.0442; neighbours 3 Mn at 1.92–2.23 Å, 3 Li at 2.07–2.09 Å
Volume 121.7 Å³ per formula unit, formation energy -30.57 eV per formula unit

---

Li7Mn5O12
Space group P-1 (No. 2), 48 atoms in the conventional cell
Cell: a = 5.890 Å, b = 7.626 Å, c = 9.967 Å, α = 97.31 °, β = 103.76 °, γ = 104.04 °
Li ×2 at 0.9935 0.4982 0.7459; neighbours 6 O at 2.01–2.19 Å
Li ×2 at 0.5732 0.3403 0.9935; neighbours 6 O at 1.97–2.46 Å
Li ×2 at 0.5892 0.3348 0.5011; neighbours 6 O at 2.00–2.17 Å
Li ×2 at 0.0864 0.3418 0.0075; neighbours 6 O at 2.01–2.38 Å
Li ×2 at 0.0793 0.3394 0.5085; neighbours 6 O at 2.04–2.37 Å
Li ×2 at 0.7516 0.0008 0.0028; neighbours 6 O at 1.99–2.14 Å
Li ×2 at 0.7625 0.9972 0.5080; neighbours 6 O at 1.96–2.48 Å
Mn ×2 at 0.5002 0.5003 0.2501; neighbours 6 O at 1.90–1.94 Å, 2 Mn at 2.79–2.81 Å
Mn ×2 at 0.6636 0.1703 0.2476; neighbours 6 O at 1.90–2.20 Å
Mn ×2 at 0.6711 0.1709 0.7489; neighbours 6 O at 1.87–2.22 Å
Mn ×2 at 0.1569 0.1704 0.2478; neighbours 6 O at 1.87–1.99 Å, 1 Mn at 2.81 Å
Mn ×2 at 0.1589 0.1730 0.7484; neighbours 6 O at 1.91–2.26 Å, 1 Mn at 2.79 Å
O ×2 at 0.2974 0.4127 0.8645; neighbours 2 Mn at 1.90 Å, 4 Li at 2.05–2.19 Å
O ×2 at 0.2947 0.4054 0.3623; neighbours 2 Mn at 1.87–1.91 Å, 4 Li at 2.11–2.18 Å
O ×2 at 0.7557 0.4142 0.8583; neighbours 2 Mn at 1.91–1.94 Å, 4 Li at 1.97–2.38 Å
O ×2 at 0.7554 0.4129 0.3566; neighbours 2 Mn at 1.90–1.93 Å, 4 Li at 2.00–2.37 Å
O ×2 at 0.4673 0.0743 0.8651; neighbours 3 Mn at 1.92–2.26 Å, 3 Li at 2.09–2.14 Å
O ×2 at 0.4301 0.0865 0.3526; neighbours 3 Mn at 1.96–1.99 Å, 3 Li at 2.06–2.48 Å
O ×2 at 0.9672 0.0750 0.8669; neighbours 3 Mn at 1.92–2.20 Å, 3 Li at 2.10–2.17 Å
O ×2 at 0.9650 0.0781 0.3656; neighbours 3 Mn at 1.90–2.20 Å, 3 Li at 2.04–2.15 Å
O ×2 at 0.6409 0.7384 0.8679; neighbours 3 Mn at 1.91–2.20 Å, 3 Li at 2.05–2.13 Å
O ×2 at 0.6373 0.7385 0.3679; neighbours 3 Mn at 1.90–2.22 Å, 3 Li at 2.08–2.12 Å
O ×2 at 0.1067 0.7618 0.8580; neighbours 2 Mn at 1.88–1.92 Å, 4 Li at 1.99–2.46 Å
O ×2 at 0.1450 0.7564 0.3737; neighbours 2 Mn at 1.87–2.14 Å, 4 Li at 1.96–2.08 Å
Volume 206.8 Å³ per formula unit, formation energy -52.25 eV per formula unit

---

Li9Mn7O16
Space group P1 (No. 1), 32 atoms in the conventional cell
Cell: a = 5.694 Å, b = 5.924 Å, c = 9.695 Å, α = 76.99 °, β = 81.80 °, γ = 61.56 °
Li ×1 at 0.5192 0.4738 0.4879; neighbours 5 O at 1.96–2.14 Å
Li ×1 at 0.8677 0.3857 0.2548; neighbours 6 O at 1.98–2.25 Å
Li ×1 at 0.2473 0.2521 0.0021; neighbours 6 O at 2.07–2.22 Å
Li ×1 at 0.6201 0.1270 0.7505; neighbours 6 O at 2.05–2.45 Å
Li ×1 at 0.9970 0.0051 0.4988; neighbours 6 O at 2.09–2.14 Å
Li ×1 at 0.3786 0.8727 0.2513; neighbours 6 O at 2.06–2.47 Å
Li ×1 at 0.7394 0.7622 0.0126; neighbours 5 O at 2.01–2.14 Å
Li ×1 at 0.1300 0.6173 0.7457; neighbours 6 O at 2.00–2.19 Å
Li ×1 at 0.4987 0.0063 0.4995; neighbours 6 O at 1.99–2.19 Å
Mn ×1 at 0.6297 0.6205 0.7443; neighbours 6 O at 1.88–2.25 Å
Mn ×1 at 0.9998 0.5018 0.4997; neighbours 6 O at 1.90–1.94 Å, 2 Mn at 2.79–2.82 Å
Mn ×1 at 0.3720 0.3790 0.2538; neighbours 6 O at 1.86–2.26 Å
Mn ×1 at 0.2495 0.7475 0.9991; neighbours 6 O at 1.89–2.23 Å, 1 Mn at 2.81 Å
Mn ×1 at 0.1353 0.1127 0.7453; neighbours 6 O at 1.87–2.02 Å, 2 Mn at 2.81 Å
Mn ×1 at 0.8636 0.8902 0.2585; neighbours 6 O at 1.91–2.34 Å, 2 Mn at 2.79–2.81 Å
Mn ×1 at 0.7524 0.2447 0.0000; neighbours 6 O at 1.91–2.23 Å, 1 Mn at 2.81 Å
O ×1 at 0.3074 0.8379 0.6444; neighbours 2 Mn at 1.87–1.91 Å, 3 Li at 2.02–2.12 Å
O ×1 at 0.7074 0.6896 0.3776; neighbours 2 Mn at 1.90 Å, 4 Li at 2.07–2.19 Å
O ×1 at 0.0828 0.5623 0.1210; neighbours 3 Mn at 1.89–2.34 Å, 3 Li at 2.04–2.14 Å
O ×1 at 0.4661 0.4285 0.8725; neighbours 3 Mn at 1.91–2.23 Å, 3 Li at 2.10–2.13 Å
O ×1 at 0.8425 0.2994 0.6205; neighbours 3 Mn at 1.92–2.22 Å, 3 Li at 2.09 Å
O ×1 at 0.1699 0.2389 0.3834; neighbours 2 Mn at 1.90 Å, 4 Li at 1.99–2.47 Å
O ×1 at 0.5798 0.0601 0.1253; neighbours 3 Mn at 1.93–2.24 Å, 3 Li at 2.05–2.07 Å
O ×1 at 0.9609 0.9300 0.8702; neighbours 3 Mn at 1.93–2.23 Å, 3 Li at 2.09–2.19 Å
O ×1 at 0.6656 0.2065 0.3682; neighbours 2 Mn at 1.86–2.11 Å, 4 Li at 1.96–2.11 Å
O ×1 at 0.0411 0.0644 0.1266; neighbours 3 Mn at 1.91–2.23 Å, 3 Li at 2.08–2.25 Å
O ×1 at 0.4182 0.9397 0.8730; neighbours 3 Mn at 1.90–2.25 Å, 3 Li at 2.05–2.22 Å
O ×1 at 0.8251 0.7659 0.6183; neighbours 2 Mn at 1.88–1.94 Å, 4 Li at 2.00–2.45 Å
O ×1 at 0.1605 0.6996 0.3832; neighbours 3 Mn at 1.90–2.26 Å, 3 Li at 2.09 Å
O ×1 at 0.5411 0.5695 0.1221; neighbours 3 Mn at 1.90–2.23 Å, 3 Li at 2.01–2.18 Å
O ×1 at 0.9428 0.3973 0.8618; neighbours 3 Mn at 1.94–2.02 Å, 2 Li at 2.08–2.10 Å
O ×1 at 0.2886 0.3121 0.6279; neighbours 2 Mn at 1.88–1.93 Å, 4 Li at 2.06–2.19 Å
Volume 279.9 Å³ per formula unit, formation energy -69.78 eV per formula unit

---

Li7Mn5O12
Space group P-1 (No. 2), 48 atoms in the conventional cell
Cell: a = 5.880 Å, b = 7.484 Å, c = 9.969 Å, α = 77.25 °, β = 75.96 °, γ = 81.35 °
Li ×1 at 0.5000 0.0000 0.0000; neighbours 6 O at 1.96–2.35 Å
Li ×1 at 0.5000 0.0000 0.5000; neighbours 6 O at 2.02–2.11 Å
Li ×1 at 0.0000 0.0000 0.0000; neighbours 6 O at 2.08–2.14 Å
Li ×1 at 0.0000 0.0000 0.5000; neighbours 6 O at 2.10 Å
Li ×2 at 0.4944 0.4985 0.7539; neighbours 6 O at 2.03–2.17 Å
Li ×2 at 0.1697 0.3370 0.9988; neighbours 6 O at 2.00–2.15 Å
Li ×2 at 0.1552 0.3429 0.5048; neighbours 6 O at 1.97–2.43 Å
Li ×2 at 0.6610 0.3383 0.9923; neighbours 6 O at 2.05–2.34 Å
Li ×2 at 0.6637 0.3399 0.4939; neighbours 6 O at 2.04–2.35 Å
Mn ×2 at 0.9996 0.5016 0.7496; neighbours 6 O at 1.89–1.94 Å, 2 Mn at 2.79–2.82 Å
Mn ×2 at 0.6702 0.8305 0.7480; neighbours 6 O at 1.90–2.21 Å
Mn ×2 at 0.3322 0.1710 0.7530; neighbours 6 O at 1.86–2.20 Å
Mn ×2 at 0.1752 0.8256 0.2502; neighbours 6 O at 1.91–2.23 Å, 1 Mn at 2.79 Å
Mn ×2 at 0.8230 0.1684 0.2520; neighbours 6 O at 1.88–1.99 Å, 1 Mn at 2.82 Å
O ×2 at 0.8600 0.9186 0.8528; neighbours 3 Mn at 1.96–1.99 Å, 3 Li at 2.08–2.35 Å
O ×2 at 0.8202 0.9267 0.3652; neighbours 3 Mn at 1.91–2.23 Å, 3 Li at 2.10–2.15 Å
O ×2 at 0.3185 0.9205 0.8675; neighbours 3 Mn at 1.88–2.21 Å, 3 Li at 2.10–2.13 Å
O ×2 at 0.3210 0.9230 0.3663; neighbours 3 Mn at 1.91–2.20 Å, 3 Li at 2.10–2.15 Å
O ×2 at 0.4847 0.2404 0.8742; neighbours 2 Mn at 1.86–2.13 Å, 4 Li at 1.96–2.09 Å
O ×2 at 0.5232 0.2378 0.3576; neighbours 2 Mn at 1.88–1.91 Å, 4 Li at 2.02–2.43 Å
O ×2 at 0.9797 0.2655 0.8669; neighbours 3 Mn at 1.89–2.20 Å, 3 Li at 2.06–2.14 Å
O ×2 at 0.9797 0.2599 0.3682; neighbours 3 Mn at 1.91–2.19 Å, 3 Li at 2.06–2.13 Å
O ×2 at 0.1561 0.5952 0.8623; neighbours 2 Mn at 1.88–1.91 Å, 4 Li at 2.11–2.18 Å
O ×2 at 0.1595 0.5853 0.3651; neighbours 2 Mn at 1.91 Å, 4 Li at 2.03–2.17 Å
O ×2 at 0.6989 0.5895 0.8570; neighbours 2 Mn at 1.90–1.94 Å, 4 Li at 2.00–2.34 Å
O ×2 at 0.7001 0.5864 0.3583; neighbours 2 Mn at 1.92–1.94 Å, 4 Li at 1.97–2.35 Å
Volume 206.5 Å³ per formula unit, formation energy -52.30 eV per formula unit

---

Li2MnO2
Space group Immm (No. 71), 10 atoms in the conventional cell
Cell: a = 2.991 Å, b = 3.567 Å, c = 9.885 Å
Li ×4 at 0.0000 0.0000 0.7764; neighbours 4 O at 1.94–1.97 Å
Mn ×2 at 0.0000 0.0000 0.5000; neighbours 4 O at 2.08 Å
O ×4 at 0.0000 0.5000 0.8539; neighbours 4 Li at 1.94–1.97 Å, 2 Mn at 2.08 Å
Volume 52.7 Å³ per formula unit, formation energy -9.92 eV per formula unit

---

Li4Mn3O7
Space group P-1 (No. 2), 28 atoms in the conventional cell
Cell: a = 5.208 Å, b = 5.877 Å, c = 8.499 Å, α = 91.99 °, β = 93.74 °, γ = 110.48 °
Li ×2 at 0.4169 0.8481 0.3639; neighbours 6 O at 2.03–2.19 Å
Li ×2 at 0.2873 0.5692 0.0754; neighbours 6 O at 2.00–2.16 Å
Li ×2 at 0.8431 0.7176 0.2141; neighbours 5 O at 2.05–2.10 Å
Li ×1 at 0.0000 0.0000 0.5000; neighbours 6 O at 2.05–2.40 Å
Li ×1 at 0.0000 0.5000 0.5000; neighbours 6 O at 2.01–2.23 Å
Mn ×2 at 0.5710 0.6431 0.6409; neighbours 6 O at 1.89–1.93 Å, 2 Mn at 2.78–2.82 Å
Mn ×2 at 0.2849 0.0685 0.0732; neighbours 6 O at 1.91–2.22 Å, 1 Mn at 2.82 Å
Mn ×2 at 0.1417 0.7815 0.7829; neighbours 6 O at 1.90–2.22 Å
O ×2 at 0.6862 0.6664 0.4335; neighbours 2 Mn at 1.89 Å, 4 Li at 2.07–2.23 Å
O ×2 at 0.5500 0.3821 0.1504; neighbours 3 Mn at 1.91–2.20 Å, 3 Li at 2.05–2.14 Å
O ×2 at 0.1614 0.5007 0.2915; neighbours 2 Mn at 1.90–1.93 Å, 3 Li at 2.00–2.05 Å
O ×2 at 0.9786 0.2388 0.0031; neighbours 3 Mn at 1.91–2.22 Å, 3 Li at 2.08–2.16 Å
O ×2 at 0.4050 0.0951 0.8646; neighbours 3 Mn at 1.91–2.20 Å, 3 Li at 2.06–2.19 Å
O ×2 at 0.8376 0.9555 0.7145; neighbours 3 Mn at 1.93–2.22 Å, 3 Li at 2.05–2.13 Å
O ×2 at 0.3092 0.8005 0.5893; neighbours 2 Mn at 1.90–1.93 Å, 4 Li at 2.01–2.40 Å
Volume 121.3 Å³ per formula unit, formation energy -30.58 eV per formula unit

---

Li5Mn3O8
Space group P1 (No. 1), 16 atoms in the conventional cell
Cell: a = 4.895 Å, b = 5.056 Å, c = 5.794 Å, α = 71.49 °, β = 88.88 °, γ = 79.75 °
Li ×1 at 0.2406 0.5061 0.8660; neighbours 6 O at 2.04–2.16 Å
Li ×1 at 0.7602 0.4949 0.1357; neighbours 6 O at 2.03–2.23 Å
Li ×1 at 0.7567 0.5000 0.6174; neighbours 6 O at 2.01–2.25 Å
Li ×1 at 0.2371 0.4936 0.3793; neighbours 6 O at 1.99–2.32 Å
Li ×1 at 0.9994 0.0035 0.5000; neighbours 6 O at 2.02–2.11 Å
Mn ×1 at 0.0027 0.9952 0.9987; neighbours 6 O at 1.88–1.92 Å
Mn ×1 at 0.5025 0.9995 0.2561; neighbours 6 O at 1.91–2.18 Å, 1 Mn at 2.82 Å
Mn ×1 at 0.5018 0.0043 0.7412; neighbours 6 O at 1.84–2.00 Å, 1 Mn at 2.82 Å
O ×1 at 0.8608 0.7808 0.8231; neighbours 2 Mn at 1.89–1.92 Å, 4 Li at 2.03–2.25 Å
O ×1 at 0.3564 0.7657 0.0396; neighbours 3 Mn at 1.88–2.18 Å, 3 Li at 2.04–2.17 Å
O ×1 at 0.3992 0.7803 0.5678; neighbours 2 Mn at 1.87–1.91 Å, 4 Li at 2.01–2.32 Å
O ×1 at 0.8691 0.7693 0.2929; neighbours 2 Mn at 1.90–1.93 Å, 4 Li at 2.03–2.11 Å
O ×1 at 0.6340 0.2162 0.9421; neighbours 3 Mn at 1.92–2.00 Å, 3 Li at 2.12–2.23 Å
O ×1 at 0.1323 0.2152 0.1732; neighbours 2 Mn at 1.91 Å, 4 Li at 2.02–2.24 Å
O ×1 at 0.1379 0.2282 0.7075; neighbours 2 Mn at 1.91 Å, 4 Li at 2.04–2.09 Å
O ×1 at 0.6092 0.2472 0.4594; neighbours 2 Mn at 1.84–2.10 Å, 4 Li at 1.99–2.10 Å
Volume 133.7 Å³ per formula unit, formation energy -34.99 eV per formula unit

---

Li7Mn4O12
Space group C2/m (No. 12), 46 atoms in the conventional cell
Cell: a = 4.901 Å, b = 8.461 Å, c = 9.494 Å, β = 99.41 °
Li ×4 at 0.2590 0.0000 0.7464; neighbours 6 O at 1.93–2.16 Å
Li ×8 at 0.2580 0.1556 0.2527; neighbours 6 O at 1.97–2.19 Å
Li ×2 at 0.5000 0.5000 0.0000; neighbours 6 O at 2.04–2.06 Å
Mn ×4 at 0.5000 0.8322 0.0000; neighbours 6 O at 1.88–1.91 Å, 2 Mn at 2.82 Å
Mn ×4 at 0.5000 0.3325 0.5000; neighbours 6 O at 1.87–1.89 Å
O ×4 at 0.3943 0.0000 0.1149; neighbours 2 Mn at 1.91 Å, 4 Li at 1.97–2.06 Å
O ×8 at 0.1426 0.1787 0.8878; neighbours 2 Mn at 1.88 Å, 4 Li at 2.04–2.19 Å
O ×8 at 0.3498 0.1869 0.6140; neighbours 2 Mn at 1.87 Å, 3 Li at 1.97–2.14 Å
O ×4 at 0.4118 0.5000 0.6158; neighbours 2 Mn at 1.89 Å, 3 Li at 1.93–2.08 Å
Volume 194.2 Å³ per formula unit, formation energy -47.90 eV per formula unit